GeSb2Te4 polymorphs (calculated, ±7 meV/atom)

A) P1, 222.6 Å³ per formula unit, relative energy 70 meV/atom; a = 6.072 Å, b = 6.090 Å, c = 7.240 Å, α = 66.5 °, β = 66.2 °, γ = 87.4 °
   Ge (0.969, 0.962, 0.030): 3 Te at 2.71–2.86 Å
   Sb (0.455, 0.465, 0.035): 5 Te at 2.81–3.28 Å
   Sb (0.732, 0.222, 0.495): 5 Te at 2.81–3.28 Å
   Te (0.017, 0.532, 0.971): 1 Ge at 2.80 Å, 3 Sb at 2.86–3.28 Å
   Te (0.261, 0.295, 0.499): 3 Sb at 2.81–3.28 Å
   Te (0.516, 0.004, 0.992): 1 Ge at 2.86 Å, 3 Sb at 2.93–3.20 Å
   Te (0.801, 0.770, 0.478): 1 Ge at 2.71 Å, 1 Sb at 2.81 Å
B) R-3m, 201.0 Å³ per formula unit, relative energy 114 meV/atom; a = 4.237 Å, c = 38.782 Å
   Ge (0.333, 0.667, 0.667): 6 Te at 2.93 Å
   Sb (0.333, 0.667, 0.524): 3 Te at 3.01 Å, 3 Sb at 3.09 Å
   Te (0.000, 0.000, 0.570): 3 Sb at 3.01 Å, 3 Te at 3.26 Å
   Te (0.333, 0.667, 0.375): 3 Ge at 2.93 Å, 3 Te at 3.26 Å
C) R3m, 212.7 Å³ per formula unit, relative energy 6 meV/atom; a = 4.185 Å, c = 42.069 Å
   Ge (0.000, 0.000, 0.614): 3 Te at 2.80 Å
   Sb (0.667, 0.333, 0.467): 6 Te at 2.97–3.16 Å
   Sb (0.000, 0.000, 0.372): 6 Te at 2.99–3.12 Å
   Te (0.000, 0.000, 0.508): 3 Sb at 2.97 Å
   Te (0.333, 0.667, 0.419): 6 Sb at 3.12–3.16 Å
   Te (0.333, 0.667, 0.664): 3 Sb at 2.99 Å
   Te (0.667, 0.333, 0.580): 3 Ge at 2.80 Å
D) R3m, 210.0 Å³ per formula unit, relative energy 0 meV/atom; a = 4.207 Å, c = 41.097 Å
   Ge (0.333, 0.667, 0.096): 3 Te at 2.81 Å
   Sb (0.333, 0.667, 0.239): 6 Te at 2.97–3.17 Å
   Sb (0.000, 0.000, 0.003): 6 Te at 2.99–3.12 Å
   Te (0.000, 0.000, 0.130): 3 Ge at 2.81 Å
   Te (0.667, 0.333, 0.197): 3 Sb at 2.97 Å
   Te (0.000, 0.000, 0.289): 6 Sb at 3.12–3.17 Å
   Te (0.667, 0.333, 0.045): 3 Sb at 2.99 Å

---

Coordination of Ge by Te alone, 120 crystal sites

neighbours  share
3           45%
4           37%
5           7%
6           12%

---

LiHTeO4 polymorphs (±1.1 kcal/mol)

a) P2_1/m, 66.9 Å³ per formula unit, relative energy 0.0 kcal/mol; a = 4.596 Å, b = 5.919 Å, c = 4.926 Å, β = 93.1 °
   Li (0.000, 0.000, 0.000): 6 O at 2.04–2.23 Å
   Te (0.521, 0.750, 0.519): 6 O at 1.83–1.98 Å
   H (0.554, 0.250, 0.956): 1 O at 1.00 Å
   O (0.711, 0.250, 0.824): 1 H at 1.00 Å, 1 Te at 1.95 Å, 2 Li at 2.14 Å
   O (0.737, 0.750, 0.842): 1 Te at 1.83 Å, 2 Li at 2.04 Å
   O (0.729, 0.007, 0.363): 2 Te at 1.95–1.98 Å, 1 Li at 2.23 Å

b) Pm, 67.0 Å³ per formula unit, relative energy 0.2 kcal/mol; a = 4.591 Å, b = 2.967 Å, c = 4.922 Å, β = 92.7 °
   Li (0.459, 0.000, 0.473): 6 O at 1.99–2.30 Å
   Te (0.001, 0.500, 0.992): 6 O at 1.83–1.96 Å
   H (0.925, 0.500, 0.518): 1 O at 1.00 Å
   O (0.768, 0.500, 0.652): 1 H at 1.00 Å, 1 Te at 1.94 Å, 2 Li at 2.21 Å
   O (0.760, 0.000, 0.114): 2 Te at 1.96 Å, 1 Li at 2.30 Å
   O (0.219, 0.000, 0.837): 2 Te at 1.96 Å, 1 Li at 2.15 Å
   O (0.215, 0.500, 0.315): 1 Te at 1.83 Å, 2 Li at 1.99 Å